Crystal structure (calculated, machine-learned potential, ±3 kJ/mol per atom)

### MgBi2O6
Space group Pmn2_1 (No. 31), 18 atoms in the conventional cell
Cell: a = 7.755 Å, b = 5.640 Å, c = 5.283 Å
Mg ×2; neighbours 6 O at 2.06–2.18 Å
Bi ×4; neighbours 6 O at 2.05–2.13 Å
O ×4; neighbours 2 Bi at 2.05–2.10 Å, 1 Mg at 2.10 Å
O ×4; neighbours 2 Bi at 2.08 Å, 1 Mg at 2.18 Å
O ×2; neighbours 1 Mg at 2.06 Å, 2 Bi at 2.13 Å
O ×2; neighbours 2 Bi at 2.09 Å, 1 Mg at 2.13 Å
Volume 115.5 Å³ per formula unit, formation energy -1057 kJ/mol

---

Crystal structures (±1.5 kcal/mol per atom)

### RbMo2P3O12
Space group Pbcm (No. 57), 72 atoms in the conventional cell
Cell: a = 8.828 Å, b = 9.269 Å, c = 12.253 Å
Rb ×4 at 0.6885 0.3344 0.7500
Mo ×8 at 0.7468 0.5292 0.3987
P ×8 at 0.9086 0.8598 0.3703
P ×4 at 0.4750 0.7500 0.5000
O ×4 at 0.1398 0.0907 0.7500
O ×8 at 0.5691 0.6642 0.4180
O ×8 at 0.9261 0.3925 0.3851
O ×8 at 0.1116 0.3012 0.6223
O ×4 at 0.7149 0.5174 0.2500
O ×8 at 0.6236 0.3509 0.0681
O ×8 at 0.8000 0.5505 0.9381
Volume 250.7 Å³ per formula unit, formation energy -973 kcal/mol

### CuBr2
Space group C2/m (No. 12), 6 atoms in the conventional cell
Cell: a = 7.090 Å, b = 3.472 Å, c = 6.933 Å, β = 118.83 °
Cu ×2 at 0.0000 0.0000 0.0000
Br ×4 at 0.7705 0.5000 0.7593
Volume 74.8 Å³ per formula unit, formation energy -30 kcal/mol

### Ce2Te4O11
Space group C2/c (No. 15), 68 atoms in the conventional cell
Cell: a = 12.674 Å, b = 5.241 Å, c = 16.285 Å, β = 106.03 °
Ce ×8 at 0.1184 0.2557 0.0376
Te ×8 at 0.8806 0.2704 0.7968
Te ×8 at 0.1302 0.2788 0.3710
O ×8 at 0.9275 0.1219 0.0480
O ×8 at 0.9739 0.5963 0.3982
O ×8 at 0.7496 0.4327 0.8702
O ×8 at 0.6479 0.4463 0.6731
O ×8 at 0.2069 0.4621 0.9418
O ×4 at 0.0000 0.1431 0.7500
Volume 259.9 Å³ per formula unit, formation energy -804 kcal/mol

### CeThCN
Space group P4/mmm (No. 123), 4 atoms in the conventional cell
Cell: a = 3.687 Å, c = 5.148 Å
Ce ×1 at 0.0000 0.0000 0.5000
Th ×1 at 0.5000 0.5000 0.0000
C ×1 at 0.0000 0.0000 0.0000
N ×1 at 0.5000 0.5000 0.5000
Volume 70.0 Å³ per formula unit, formation energy -94 kcal/mol

### LiFeF6
Space group P4_2nm (No. 102), 16 atoms in the conventional cell
Cell: a = 4.637 Å, c = 8.359 Å
Li ×2 at 0.5000 0.5000 0.5170
Fe ×2 at 0.5000 0.5000 0.1622
F ×4 at 0.2332 0.7668 0.1627
F ×4 at 0.8176 0.1824 0.8149
F ×4 at 0.1906 0.8094 0.5162
Volume 89.9 Å³ per formula unit, formation energy -374 kcal/mol

### Sm2Ir3Ge3
Space group P4/mmm (No. 123), 8 atoms in the conventional cell
Cell: a = 3.107 Å, c = 14.353 Å
Sm ×2 at 0.5000 0.5000 0.7551
Ge ×2 at 0.0000 0.0000 0.3985
Ge ×1 at 0.5000 0.5000 0.0000
Ir ×2 at 0.0000 0.0000 0.1006
Ir ×1 at 0.5000 0.5000 0.5000
Volume 138.5 Å³ per formula unit, formation energy -73 kcal/mol

### Ir3Ga5
Space group P-4n2 (No. 118), 32 atoms in the conventional cell
Cell: a = 5.804 Å, c = 14.155 Å
Ga ×8 at 0.7280 0.8521 0.0529
Ga ×8 at 0.8445 0.8080 0.6527
Ga ×4 at 0.8315 0.6685 0.2500
Ir ×4 at 0.5000 0.5000 0.3275
Ir ×4 at 0.5000 0.0000 0.5862
Ir ×2 at 0.5000 0.0000 0.2500
Ir ×2 at 0.5000 0.5000 0.0000
Volume 119.2 Å³ per formula unit, formation energy -100 kcal/mol

### Ti8In5
Space group P-43m (No. 215), 52 atoms in the conventional cell
Cell: a = 9.938 Å
Ti ×12 at 0.4823 0.8297 0.1703
Ti ×6 at 0.5000 0.5000 0.1408
Ti ×6 at 0.0000 0.0000 0.3565
Ti ×4 at 0.9009 0.9009 0.0991
Ti ×4 at 0.1715 0.1715 0.8285
In ×12 at 0.9737 0.6900 0.3100
In ×4 at 0.6587 0.6587 0.3413
In ×4 at 0.3512 0.3512 0.6488
Volume 245.4 Å³ per formula unit, formation energy -60 kcal/mol